# Crystal structures (computed, machine-learned potential, ±1.2 kcal/mol per atom)

### Li2MnVH2P2O10
Space group P1 (No. 1), 54 atoms in the conventional cell
Cell: a = 5.360 Å, b = 7.223 Å, c = 14.294 Å, α = 95.71 °, β = 91.26 °, γ = 110.81 °
Li ×1; neighbours 5 O at 1.96–2.12 Å
Li ×1; neighbours 5 O at 1.95–2.18 Å
Li ×1; neighbours 5 O at 1.95–2.08 Å
Li ×1; neighbours 5 O at 1.97–2.18 Å
Li ×1; neighbours 5 O at 1.97–2.14 Å
Li ×1; neighbours 5 O at 1.97–2.16 Å
Mn ×1; neighbours 6 O at 1.92–2.15 Å
Mn ×1; neighbours 6 O at 1.90–2.17 Å
Mn ×1; neighbours 6 O at 1.90–2.17 Å
V ×1; neighbours 6 O at 1.96–2.05 Å
V ×1; neighbours 6 O at 1.97–2.05 Å
V ×1; neighbours 6 O at 1.94–2.04 Å
P ×1; neighbours 4 O at 1.52–1.54 Å
P ×1; neighbours 4 O at 1.53–1.54 Å
P ×1; neighbours 4 O at 1.52–1.55 Å
P ×1; neighbours 4 O at 1.52–1.54 Å
P ×1; neighbours 4 O at 1.51–1.55 Å
P ×1; neighbours 4 O at 1.52–1.55 Å
H ×1; neighbours 1 O at 0.98 Å
H ×1; neighbours 1 O at 0.98 Å
H ×1; neighbours 1 O at 0.98 Å
H ×1; neighbours 1 O at 0.98 Å
H ×1; neighbours 1 O at 0.98 Å
H ×1; neighbours 1 O at 0.98 Å
O ×1; neighbours 1 P at 1.54 Å, 1 V at 1.94 Å, 1 Li at 2.07 Å
O ×1; neighbours 1 P at 1.53 Å, 1 V at 2.04 Å
O ×1; neighbours 1 P at 1.55 Å, 1 V at 1.97 Å, 1 Li at 2.08 Å
O ×1; neighbours 1 P at 1.55 Å, 1 Mn at 1.92 Å, 1 Li at 2.05 Å
O ×1; neighbours 1 P at 1.54 Å, 2 Li at 2.03–2.18 Å, 1 V at 2.03 Å
O ×1; neighbours 1 P at 1.52 Å, 2 Li at 1.97–2.06 Å, 1 Mn at 2.16 Å
O ×1; neighbours 1 P at 1.52 Å, 2 Li at 1.96–2.10 Å, 1 Mn at 2.17 Å
O ×1; neighbours 1 P at 1.54 Å, 1 Mn at 1.90 Å, 1 Li at 2.14 Å
O ×1; neighbours 1 H at 0.98 Å, 1 Mn at 1.95 Å, 1 Li at 2.00 Å, 1 V at 2.05 Å
O ×1; neighbours 1 P at 1.53 Å, 1 V at 2.01 Å
O ×1; neighbours 1 H at 0.98 Å, 1 Mn at 1.94 Å, 1 Li at 1.97 Å, 1 V at 2.03 Å
O ×1; neighbours 1 P at 1.54 Å, 1 Mn at 1.90 Å, 1 Li at 2.12 Å
O ×1; neighbours 1 P at 1.54 Å, 1 V at 1.98 Å, 1 Li at 2.09 Å
O ×1; neighbours 1 H at 0.98 Å, 2 Mn at 1.96 Å, 1 Li at 2.02 Å
O ×1; neighbours 1 P at 1.53 Å, 1 V at 2.03 Å
O ×1; neighbours 1 P at 1.53 Å, 1 V at 2.03 Å
O ×1; neighbours 1 H at 0.98 Å, 1 Mn at 1.95 Å, 1 Li at 2.01 Å, 1 V at 2.05 Å
O ×1; neighbours 1 P at 1.54 Å, 1 Mn at 1.94 Å, 1 Li at 2.08 Å
O ×1; neighbours 1 P at 1.54 Å, 1 Mn at 1.90 Å, 1 Li at 2.16 Å
O ×1; neighbours 1 H at 0.98 Å, 1 Li at 1.95 Å, 2 V at 2.00 Å
O ×1; neighbours 1 P at 1.52 Å, 1 Mn at 2.13 Å
O ×1; neighbours 1 H at 0.98 Å, 1 Mn at 1.93 Å, 1 Li at 1.99 Å, 1 V at 2.04 Å
O ×1; neighbours 1 P at 1.54 Å, 1 Mn at 1.90 Å, 1 Li at 2.18 Å
O ×1; neighbours 1 P at 1.52 Å, 2 Li at 1.97–2.07 Å, 1 Mn at 2.17 Å
O ×1; neighbours 1 P at 1.53 Å, 2 Li at 1.95–2.03 Å, 1 Mn at 2.16 Å
O ×1; neighbours 1 P at 1.55 Å, 2 Li at 2.01–2.08 Å, 1 V at 2.04 Å
O ×1; neighbours 1 P at 1.54 Å, 1 V at 1.96 Å, 1 Li at 2.04 Å
O ×1; neighbours 1 P at 1.54 Å, 1 V at 1.97 Å, 1 Li at 2.06 Å
O ×1; neighbours 1 P at 1.51 Å, 1 Mn at 2.15 Å
O ×1; neighbours 1 P at 1.54 Å, 1 V at 1.95 Å, 1 Li at 2.11 Å
Volume 171.2 Å³ per formula unit, formation energy -969 kcal/mol

### Li2MnVH2P2O10
Space group P1 (No. 1), 54 atoms in the conventional cell
Cell: a = 5.081 Å, b = 5.375 Å, c = 19.388 Å, α = 95.19 °, β = 97.44 °, γ = 99.32 °
Li ×1; neighbours 5 O at 1.97–2.13 Å
Li ×1; neighbours 5 O at 1.98–2.12 Å
Li ×1; neighbours 5 O at 1.99–2.13 Å
Li ×1; neighbours 5 O at 1.96–2.14 Å
Li ×1; neighbours 5 O at 1.97–2.13 Å
Li ×1; neighbours 5 O at 1.98–2.10 Å
Mn ×1; neighbours 6 O at 1.92–2.18 Å
Mn ×1; neighbours 6 O at 1.89–2.17 Å
Mn ×1; neighbours 6 O at 1.92–2.18 Å
V ×1; neighbours 6 O at 1.94–2.05 Å
V ×1; neighbours 6 O at 1.97–2.04 Å
V ×1; neighbours 6 O at 1.94–2.05 Å
P ×1; neighbours 4 O at 1.52–1.54 Å
P ×1; neighbours 4 O at 1.51–1.55 Å
P ×1; neighbours 4 O at 1.51–1.55 Å
P ×1; neighbours 4 O at 1.51–1.55 Å
P ×1; neighbours 4 O at 1.52–1.55 Å
P ×1; neighbours 4 O at 1.52–1.55 Å
H ×1; neighbours 1 O at 0.98 Å
H ×1; neighbours 1 O at 0.99 Å
H ×1; neighbours 1 O at 0.98 Å
H ×1; neighbours 1 O at 0.98 Å
H ×1; neighbours 1 O at 0.98 Å
H ×1; neighbours 1 O at 0.98 Å
O ×1; neighbours 1 P at 1.52 Å, 2 Li at 1.96–2.07 Å, 1 Mn at 2.17 Å
O ×1; neighbours 1 H at 0.98 Å, 1 Mn at 1.94 Å, 1 Li at 1.97 Å, 1 V at 2.04 Å
O ×1; neighbours 1 P at 1.54 Å, 1 Mn at 1.89 Å, 1 Li at 2.14 Å
O ×1; neighbours 1 H at 0.99 Å, 2 Mn at 1.96 Å, 1 Li at 1.99 Å
O ×1; neighbours 1 P at 1.54 Å, 1 Mn at 1.93 Å, 1 Li at 2.08 Å
O ×1; neighbours 1 P at 1.54 Å, 1 V at 1.98 Å, 1 Li at 2.10 Å
O ×1; neighbours 1 P at 1.51 Å, 1 Mn at 2.18 Å
O ×1; neighbours 1 P at 1.53 Å, 1 V at 2.02 Å
O ×1; neighbours 1 P at 1.54 Å, 1 Mn at 1.92 Å, 1 Li at 2.08 Å
O ×1; neighbours 1 P at 1.52 Å, 1 Mn at 2.16 Å
O ×1; neighbours 1 H at 0.98 Å, 1 Mn at 1.95 Å, 1 Li at 2.01 Å, 1 V at 2.03 Å
O ×1; neighbours 1 P at 1.55 Å, 1 Mn at 1.89 Å, 1 Li at 2.13 Å
O ×1; neighbours 1 P at 1.54 Å, 1 V at 1.94 Å, 1 Li at 2.10 Å
O ×1; neighbours 1 P at 1.55 Å, 1 V at 2.02 Å, 2 Li at 2.04–2.13 Å
O ×1; neighbours 1 P at 1.55 Å, 1 V at 2.02 Å, 2 Li at 2.03–2.11 Å
O ×1; neighbours 1 P at 1.53 Å, 2 Li at 1.97–2.05 Å, 1 Mn at 2.15 Å
O ×1; neighbours 1 P at 1.55 Å, 1 V at 2.02 Å, 2 Li at 2.04–2.10 Å
O ×1; neighbours 1 P at 1.54 Å, 1 V at 1.94 Å, 1 Li at 2.10 Å
O ×1; neighbours 1 P at 1.54 Å, 1 V at 1.94 Å, 1 Li at 2.11 Å
O ×1; neighbours 1 H at 0.98 Å, 1 Li at 1.99 Å, 2 V at 2.00–2.03 Å
O ×1; neighbours 1 P at 1.51 Å, 1 Mn at 2.18 Å
O ×1; neighbours 1 P at 1.54 Å, 1 Mn at 1.92 Å, 1 Li at 2.08 Å
O ×1; neighbours 1 P at 1.52 Å, 1 V at 2.04 Å
O ×1; neighbours 1 P at 1.51 Å, 1 Mn at 2.18 Å
O ×1; neighbours 1 P at 1.54 Å, 1 V at 1.97 Å, 1 Li at 2.05 Å
O ×1; neighbours 1 P at 1.55 Å, 1 Mn at 1.92 Å, 1 Li at 2.03 Å
O ×1; neighbours 1 H at 0.98 Å, 1 Mn at 1.94 Å, 1 Li at 1.98 Å, 1 V at 2.05 Å
O ×1; neighbours 1 P at 1.54 Å, 1 V at 1.94 Å, 1 Li at 2.13 Å
O ×1; neighbours 1 H at 0.98 Å, 1 Mn at 1.93 Å, 1 Li at 1.98 Å, 1 V at 2.05 Å
O ×1; neighbours 1 P at 1.55 Å, 2 Li at 2.02–2.12 Å, 1 V at 2.04 Å
Volume 171.6 Å³ per formula unit, formation energy -969 kcal/mol

### LiMnVH2P2O10
Space group P1 (No. 1), 17 atoms in the conventional cell
Cell: a = 5.066 Å, b = 5.337 Å, c = 8.503 Å, α = 90.23 °, β = 103.46 °, γ = 109.90 °
Li ×1; neighbours 4 O at 1.84–2.09 Å
Mn ×1; neighbours 5 O at 1.88–2.20 Å, 1 P at 2.42 Å
V ×1; neighbours 5 O at 1.82–2.11 Å
P ×1; neighbours 1 H at 1.39 Å, 3 O at 1.51–1.55 Å
P ×1; neighbours 1 H at 1.40 Å, 2 O at 1.52–1.54 Å, 1 Mn at 2.42 Å
H ×1; neighbours 1 P at 1.39 Å
H ×1; neighbours 1 P at 1.40 Å
O ×1; neighbours 2 O at 1.42–1.48 Å, 1 V at 2.11 Å
O ×1; neighbours 1 P at 1.55 Å, 1 V at 1.96 Å, 1 Li at 2.03 Å
O ×1; neighbours 1 O at 1.48 Å, 1 V at 1.82 Å
O ×1; neighbours 1 O at 1.43 Å, 1 Mn at 1.88 Å
O ×1; neighbours 1 P at 1.53 Å, 1 Li at 1.95 Å, 1 Mn at 2.05 Å
O ×1; neighbours 1 P at 1.52 Å, 1 Li at 1.84 Å, 1 Mn at 2.20 Å
O ×1; neighbours 1 O at 1.42 Å, 1 Mn at 1.90 Å
O ×1; neighbours 1 P at 1.51 Å, 1 V at 1.97 Å
O ×1; neighbours 1 P at 1.54 Å, 1 V at 1.88 Å
O ×1; neighbours 1 O at 1.43 Å, 1 Mn at 1.88 Å, 1 Li at 2.09 Å
Volume 209.3 Å³ per formula unit, formation energy -520 kcal/mol